Relaxed crystal structures (calculated, ±0.05 eV per atom)

### TmCo6Ge6
Space group P6/mmm (No. 191), 13 atoms in the conventional cell
Cell: a = 5.069 Å, c = 7.782 Å
Tm ×1; neighbours 8 Ge at 2.68–2.93 Å, 12 Co at 3.20 Å
Co ×6; neighbours 6 Ge at 2.43–2.64 Å, 4 Co at 2.53 Å, 2 Tm at 3.20 Å
Ge ×2; neighbours 6 Co at 2.44 Å, 3 Tm at 2.93 Å
Ge ×2; neighbours 6 Co at 2.43 Å
Ge ×2; neighbours 1 Ge at 2.42 Å, 6 Co at 2.64 Å, 1 Tm at 2.68 Å
Volume 173.1 Å³ per formula unit, formation energy -4.87 eV per formula unit

### Mg149I
Space group P-6m2 (No. 187), 150 atoms in the conventional cell
Cell: a = 15.914 Å, c = 15.587 Å
Mg ×6; neighbours 7 Mg at 3.12–3.17 Å, 1 I at 3.28 Å
Mg ×3; neighbours 12 Mg at 3.13–3.21 Å
Mg ×3; neighbours 12 Mg at 3.17–3.18 Å
Mg ×3; neighbours 12 Mg at 3.15–3.20 Å
Mg ×6; neighbours 12 Mg at 3.11–3.21 Å
Mg ×3; neighbours 12 Mg at 3.17–3.19 Å
Mg ×2; neighbours 12 Mg at 3.18 Å
Mg ×12; neighbours 12 Mg at 3.17–3.19 Å
Mg ×6; neighbours 12 Mg at 3.18 Å
Mg ×12; neighbours 12 Mg at 3.14–3.20 Å
Mg ×6; neighbours 12 Mg at 3.17–3.20 Å
Mg ×6; neighbours 12 Mg at 3.17–3.19 Å
Mg ×6; neighbours 7 Mg at 3.13–3.17 Å, 1 I at 3.29 Å
Mg ×6; neighbours 12 Mg at 3.17 Å
Mg ×2; neighbours 12 Mg at 3.14–3.20 Å
Mg ×6; neighbours 12 Mg at 3.17–3.19 Å
Mg ×6; neighbours 12 Mg at 3.18 Å
Mg ×6; neighbours 12 Mg at 3.17–3.19 Å
Mg ×12; neighbours 12 Mg at 3.17 Å
Mg ×12; neighbours 12 Mg at 3.13–3.21 Å
Mg ×3; neighbours 12 Mg at 3.17–3.19 Å
Mg ×6; neighbours 12 Mg at 3.17 Å
Mg ×3; neighbours 12 Mg at 3.16–3.19 Å
Mg ×1; neighbours 12 Mg at 3.18 Å
Mg ×6; neighbours 12 Mg at 3.16–3.19 Å
Mg ×3; neighbours 12 Mg at 3.17 Å
Mg ×3; neighbours 12 Mg at 3.18–3.19 Å
I ×1; neighbours 12 Mg at 3.28 Å
Volume 3418.7 Å³ per formula unit, formation energy 0.38 eV per formula unit

### MgBr6
Space group P1 (No. 1), 7 atoms in the conventional cell
Cell: a = 3.996 Å, b = 4.012 Å, c = 24.847 Å, α = 94.07 °, β = 91.45 °, γ = 93.46 °
Mg ×1; neighbours 4 Br at 2.49 Å
Br ×1
Br ×1; neighbours 1 Br at 2.48 Å
Br ×1; neighbours 1 Br at 2.47 Å
Br ×1; neighbours 2 Mg at 2.50 Å
Br ×1; neighbours 2 Mg at 2.49 Å
Br ×1; neighbours 2 Br at 2.47 Å
Volume 396.4 Å³ per formula unit, formation energy -2.83 eV per formula unit

### PrFeSb3
Space group Pbcm (No. 57), 60 atoms in the conventional cell
Cell: a = 12.638 Å, b = 6.155 Å, c = 18.318 Å
Pr ×8; neighbours 9 Sb at 3.20–3.43 Å, 2 Fe at 3.35–3.59 Å, 4 Pr at 4.14–4.53 Å
Pr ×4; neighbours 9 Sb at 3.21–3.31 Å, 2 Fe at 3.23 Å, 4 Pr at 4.22–4.46 Å
Fe ×4; neighbours 6 Sb at 2.58–2.67 Å, 2 Pr at 3.35 Å
Fe ×8; neighbours 6 Sb at 2.59–2.68 Å, 1 Fe at 2.62 Å, 2 Pr at 3.23–3.59 Å
Sb ×8; neighbours 4 Sb at 3.04–3.09 Å, 4 Pr at 3.25–3.33 Å
Sb ×4; neighbours 4 Fe at 2.59 Å, 3 Sb at 2.99–3.30 Å, 1 Pr at 3.22 Å
Sb ×4; neighbours 4 Sb at 3.04–3.08 Å, 4 Pr at 3.30–3.36 Å
Sb ×8; neighbours 4 Fe at 2.58–2.68 Å, 4 Sb at 3.16–3.30 Å, 1 Pr at 3.43 Å
Sb ×8; neighbours 2 Fe at 2.59–2.61 Å, 4 Pr at 3.20–3.24 Å, 1 Sb at 3.21 Å
Sb ×4; neighbours 2 Fe at 2.63 Å, 1 Sb at 2.99 Å, 4 Pr at 3.23–3.31 Å
Volume 118.7 Å³ per formula unit, formation energy -2.97 eV per formula unit

* * *

Relaxed crystal structures (±0.05 eV/atom)

Ho2RuIr
Space group Fm-3m (No. 225), 16 atoms in the conventional cell
Cell: a = 6.721 Å
Ho ×8 at 0.7500 0.7500 0.7500
Ir ×4 at 0.0000 0.0000 0.0000
Ru ×4 at 0.0000 0.5000 0.0000
Volume 75.9 Å³ per formula unit, formation energy -0.625 eV/atom

---

CaCr2F10
Space group C2 (No. 5), 26 atoms in the conventional cell
Cell: a = 8.826 Å, b = 6.403 Å, c = 7.386 Å, β = 115.25 °
Ca ×2 at 0.0000 0.5418 0.0000
Cr ×4 at 0.4943 0.4999 0.7444
F ×4 at 0.7197 0.4787 0.3671
F ×4 at 0.2770 0.5274 0.1320
F ×2 at 0.0000 0.0635 0.5000
F ×2 at 0.0000 0.9261 0.0000
F ×4 at 0.9863 0.2732 0.7953
F ×4 at 0.0238 0.7260 0.7299
Volume 188.7 Å³ per formula unit, formation energy -2.883 eV/atom

---

NaNiBO3
Space group P-1 (No. 2), 12 atoms in the conventional cell
Cell: a = 4.949 Å, b = 5.007 Å, c = 5.496 Å, α = 83.91 °, β = 77.73 °, γ = 60.49 °
Na ×2 at 0.6615 0.6733 0.2518
Ni ×1 at 0.0000 0.0000 0.5000
Ni ×1 at 0.0000 0.0000 0.0000
B ×2 at 0.3289 0.3395 0.2522
O ×2 at 0.1635 0.6551 0.2538
O ×2 at 0.6286 0.1906 0.3049
O ×2 at 0.1928 0.1769 0.1972
Volume 57.9 Å³ per formula unit, formation energy -2.060 eV/atom

---

RuRh3
Space group Pm-3m (No. 221), 4 atoms in the conventional cell
Cell: a = 3.785 Å
Ru ×1 at 0.5000 0.5000 0.5000
Rh ×3 at 0.5000 0.0000 0.0000
Volume 54.2 Å³ per formula unit, formation energy 0.034 eV/atom

---

Ca3H2Si3O10
Space group P-1 (No. 2), 36 atoms in the conventional cell
Cell: a = 6.789 Å, b = 6.930 Å, c = 9.448 Å, α = 95.72 °, β = 108.72 °, γ = 94.92 °
Ca ×2 at 0.8159 0.7211 0.6550
Ca ×2 at 0.7580 0.9042 0.3203
Ca ×2 at 0.7325 0.1536 0.9923
Si ×2 at 0.7236 0.6962 0.9512
Si ×2 at 0.6710 0.3769 0.3387
Si ×2 at 0.7284 0.1978 0.6236
H ×2 at 0.0849 0.4697 0.8805
H ×2 at 0.0170 0.4016 0.6538
O ×2 at 0.9101 0.8088 0.9118
O ×2 at 0.7888 0.4992 0.0307
O ×2 at 0.6335 0.8403 0.0522
O ×2 at 0.5536 0.6044 0.7868
O ×2 at 0.8029 0.2310 0.2745
O ×2 at 0.7927 0.5926 0.4080
O ×2 at 0.5853 0.2782 0.4667
O ×2 at 0.9073 0.3935 0.7048
O ×2 at 0.5985 0.1432 0.7291
O ×2 at 0.8535 0.0268 0.5809
Volume 207.8 Å³ per formula unit, formation energy -3.033 eV/atom

---

CaLu2Ge4O12
Space group Cmme (No. 67), 76 atoms in the conventional cell
Cell: a = 13.990 Å, b = 14.006 Å, c = 5.009 Å
Ca ×4 at 0.7500 0.7500 0.5000
Lu ×4 at 0.0000 0.0000 0.5000
Lu ×4 at 0.7500 0.0000 0.5000
Ge ×16 at 0.1150 0.6344 0.9956
O ×16 at 0.6976 0.8744 0.2532
O ×16 at 0.1149 0.9436 0.2614
O ×8 at 0.1192 0.7500 0.1440
O ×8 at 0.0000 0.3781 0.1685
Volume 245.4 Å³ per formula unit, formation energy -2.745 eV/atom

---

MgV4O8
Space group Amm2 (No. 38), 26 atoms in the conventional cell
Cell: a = 6.136 Å, b = 5.543 Å, c = 8.692 Å
Mg ×2 at 0.5000 0.0000 0.3427
V ×4 at 0.7545 0.0000 0.9999
V ×2 at 0.5000 0.0000 0.6662
V ×2 at 0.0000 0.0000 0.3522
O ×4 at 0.7271 0.0000 0.7752
O ×4 at 0.5000 0.7515 0.5093
O ×4 at 0.0000 0.7401 0.4770
O ×4 at 0.7689 0.0000 0.2269
Volume 147.8 Å³ per formula unit, formation energy -2.458 eV/atom

---

Lu2RuAg
Space group Fm-3m (No. 225), 16 atoms in the conventional cell
Cell: a = 6.806 Å
Lu ×8 at 0.7500 0.2500 0.7500
Ag ×4 at 0.5000 0.5000 0.5000
Ru ×4 at 0.5000 0.0000 0.5000
Volume 78.8 Å³ per formula unit, formation energy -0.377 eV/atom